# Relaxed crystal structures (calculated, machine-learned potential, ±3 kJ/mol per atom)

### Sr3Sc2Fe2As2O5
Space group I4/mmm (No. 139), 28 atoms in the conventional cell
Cell: a = 4.063 Å, c = 26.770 Å
Sr ×2; neighbours 12 O at 2.87–3.02 Å
Sr ×4; neighbours 4 O at 2.52 Å, 4 As at 3.29 Å
Sc ×4; neighbours 5 O at 1.98–2.05 Å, 1 As at 3.36 Å
Fe ×4; neighbours 4 As at 2.44 Å, 4 Fe at 2.87 Å
As ×4; neighbours 4 Fe at 2.44 Å, 4 Sr at 3.29 Å, 1 Sc at 3.36 Å
O ×8; neighbours 2 Sc at 2.05 Å, 4 Sr at 2.52–3.02 Å
O ×2; neighbours 2 Sc at 1.98 Å, 4 Sr at 2.87 Å
Volume 221.0 Å³ per formula unit, formation energy -3426 kJ/mol

### SmFeAsO
Space group P4/nmm (No. 129), 8 atoms in the conventional cell
Cell: a = 3.921 Å, c = 8.354 Å
Sm ×2; neighbours 4 O at 2.28 Å, 4 As at 3.24 Å, 4 Fe at 3.60 Å
Fe ×2; neighbours 4 As at 2.37 Å, 4 Fe at 2.77 Å, 4 Sm at 3.60 Å
As ×2; neighbours 4 Fe at 2.37 Å, 4 Sm at 3.24 Å
O ×2; neighbours 4 Sm at 2.28 Å
Volume 64.2 Å³ per formula unit, formation energy -753 kJ/mol

### TbFeAsO
Space group P4/nmm (No. 129), 8 atoms in the conventional cell
Cell: a = 3.884 Å, c = 8.224 Å
Tb ×2; neighbours 4 O at 2.25 Å, 5 As at 3.20–3.90 Å, 4 Fe at 3.56 Å
Fe ×2; neighbours 4 As at 2.36 Å, 4 Fe at 2.75 Å, 4 Tb at 3.56 Å
As ×2; neighbours 4 Fe at 2.36 Å, 5 Tb at 3.20–3.90 Å
O ×2; neighbours 4 Tb at 2.25 Å
Volume 62.0 Å³ per formula unit, formation energy -761 kJ/mol

### ZnFe2As2O14
Space group P2_1/c (No. 14), 38 atoms in the conventional cell
Cell: a = 9.432 Å, b = 9.428 Å, c = 5.618 Å, β = 94.80 °
Zn ×2; neighbours 2 O at 1.78 Å
Fe ×4; neighbours 6 O at 1.69–2.21 Å
As ×4; neighbours 4 O at 1.67–1.70 Å
O ×4; neighbours 1 As at 1.70 Å, 2 Fe at 1.99–2.21 Å
O ×4; neighbours 1 As at 1.67 Å, 1 Fe at 1.93 Å
O ×4; neighbours 1 As at 1.69 Å, 1 Zn at 1.78 Å
O ×4; neighbours 1 As at 1.69 Å, 1 Fe at 1.88 Å
O ×4; neighbours 2 Fe at 1.69–2.08 Å
O ×4; neighbours 1 O at 1.21 Å
O ×4; neighbours 1 O at 1.21 Å
Volume 248.9 Å³ per formula unit, formation energy -1851 kJ/mol

### ZnFeAs2O7
Space group P2_1/c (No. 14), 44 atoms in the conventional cell
Cell: a = 7.220 Å, b = 8.563 Å, c = 9.499 Å, β = 115.22 °
Zn ×4; neighbours 6 O at 2.03–2.14 Å
Fe ×4; neighbours 5 O at 1.97–2.14 Å
As ×4; neighbours 4 O at 1.65–1.73 Å
As ×4; neighbours 4 O at 1.67–1.72 Å
O ×4; neighbours 1 As at 1.67 Å, 1 Fe at 2.08 Å, 1 Zn at 2.13 Å
O ×4; neighbours 1 As at 1.65 Å, 1 Fe at 1.97 Å
O ×4; neighbours 1 As at 1.67 Å, 2 Zn at 2.03–2.14 Å
O ×4; neighbours 2 As at 1.72 Å
O ×4; neighbours 1 As at 1.67 Å, 1 Fe at 2.06 Å, 1 Zn at 2.13 Å
O ×4; neighbours 1 As at 1.66 Å, 1 Zn at 2.09 Å, 1 Fe at 2.11 Å
O ×4; neighbours 1 As at 1.67 Å, 1 Zn at 2.13 Å, 1 Fe at 2.14 Å
Volume 132.8 Å³ per formula unit, formation energy -1691 kJ/mol

### Zn2Fe3As3O26
Space group P1 (No. 1), 34 atoms in the conventional cell
Cell: a = 7.772 Å, b = 8.044 Å, c = 8.079 Å, α = 104.11 °, β = 93.84 °, γ = 101.24 °
Zn ×1; neighbours 4 O at 1.89–2.13 Å
Zn ×1; neighbours 4 O at 1.89–2.05 Å
Fe ×1; neighbours 6 O at 1.74–1.97 Å
Fe ×1; neighbours 6 O at 1.71–1.93 Å
Fe ×1; neighbours 6 O at 1.81–2.43 Å
As ×1; neighbours 4 O at 1.65–1.71 Å
As ×1; neighbours 4 O at 1.66–1.71 Å
As ×1; neighbours 4 O at 1.66–1.71 Å
O ×1; neighbours 1 As at 1.65 Å, 1 Zn at 1.91 Å
O ×1; neighbours 1 As at 1.71 Å, 1 Fe at 1.81 Å
O ×1; neighbours 1 As at 1.70 Å, 1 Fe at 1.86 Å
O ×1; neighbours 1 As at 1.69 Å, 1 Fe at 1.84 Å
O ×1; neighbours 1 As at 1.70 Å, 1 Fe at 1.83 Å
O ×1; neighbours 1 As at 1.71 Å, 1 Fe at 1.82 Å
O ×1; neighbours 1 As at 1.67 Å, 1 Fe at 1.93 Å
O ×1; neighbours 1 As at 1.67 Å, 1 Fe at 1.94 Å
O ×1; neighbours 1 As at 1.71 Å, 1 Fe at 1.96 Å, 1 Zn at 2.05 Å
O ×1; neighbours 1 As at 1.71 Å, 1 Fe at 1.97 Å, 1 Zn at 2.02 Å
O ×1; neighbours 1 As at 1.66 Å, 1 Zn at 1.89 Å
O ×1; neighbours 1 As at 1.66 Å, 1 Zn at 1.91 Å
O ×1; neighbours 3 Fe at 1.88–1.93 Å
O ×1; neighbours 2 Fe at 1.71–2.43 Å, 1 Zn at 2.13 Å
O ×1; neighbours 2 Fe at 1.74–1.88 Å
O ×1; neighbours 2 Fe at 1.79–1.81 Å
O ×1; neighbours 1 O at 1.21 Å
O ×1; neighbours 2 Zn at 1.89–1.99 Å
O ×1; neighbours 1 O at 1.20 Å
O ×1; neighbours 1 O at 1.21 Å
O ×1; neighbours 1 O at 1.21 Å
O ×1; neighbours 2 O at 1.26 Å
O ×1; neighbours 1 O at 1.21 Å
O ×1; neighbours 1 O at 1.20 Å
O ×1; neighbours 1 O at 1.27 Å
O ×1; neighbours 1 O at 1.26 Å
Volume 477.0 Å³ per formula unit, formation energy -2690 kJ/mol